Reactions of solids, 0 K (computed)

Zn3N2 + Al2Te3 -> 3 ZnTe + 2 AlN   -164 ± 8 kcal/mol
3 Na2Se + 2 LaF3 -> 6 NaF + La2Se3   -4 ± 12 kcal/mol
Cd3N2 + 2 GaI3 -> 3 CdI2 + 2 GaN   -158 ± 10 kcal/mol
Rb2Se + BeF2 -> 2 RbF + BeSe   19 ± 4 kcal/mol
2 KBr + Rb2Se -> K2Se + 2 RbBr   -3 ± 5 kcal/mol
4 ScN + 3 ZrCl4 -> 4 ScCl3 + Zr3N4   -78 ± 18 kcal/mol
3 K2O + La2Se3 -> 3 K2Se + La2O3   -177 ± 10 kcal/mol
3 Rb2O + 2 GaCl3 -> 6 RbCl + Ga2O3   -406 ± 7 kcal/mol